# Relaxed crystal structures (calculated, ±0.04 eV/atom)

### Co3PbP4O14
Space group P2_1/c (No. 14), 44 atoms in the conventional cell
Cell: a = 7.465 Å, b = 7.702 Å, c = 9.479 Å, β = 111.98 °
Co ×4 at 0.8142 0.6245 0.4716; neighbours 6 O at 2.07–2.22 Å
Co ×2 at 0.0000 0.5000 0.0000; neighbours 6 O at 2.07–2.15 Å
P ×4 at 0.3960 0.0573 0.7991; neighbours 4 O at 1.51–1.60 Å
P ×4 at 0.8879 0.2958 0.6945; neighbours 4 O at 1.51–1.59 Å
Pb ×2 at 0.5000 0.0000 0.5000; neighbours 8 O at 2.57–2.74 Å
O ×4 at 0.6822 0.3703 0.6787; neighbours 2 P at 1.59 Å
O ×4 at 0.2696 0.1175 0.6372; neighbours 1 P at 1.54 Å, 2 Co at 2.15–2.22 Å, 1 Pb at 2.67 Å
O ×4 at 0.9727 0.0774 0.1137; neighbours 1 P at 1.52 Å, 2 Co at 2.07–2.11 Å
O ×4 at 0.6248 0.6769 0.5820; neighbours 1 P at 1.51 Å, 1 Co at 2.09 Å, 1 Pb at 2.67 Å
O ×4 at 0.8452 0.3768 0.1127; neighbours 1 P at 1.51 Å, 1 Co at 2.07 Å, 1 Pb at 2.57 Å
O ×4 at 0.9984 0.2884 0.8652; neighbours 1 P at 1.52 Å, 2 Co at 2.07 Å
O ×4 at 0.4010 0.5204 0.6917; neighbours 1 P at 1.51 Å, 1 Co at 2.09 Å, 1 Pb at 2.74 Å
Volume 252.7 Å³ per formula unit, formation energy -2.179 eV/atom

---

### NaTmO2
Space group C2/c (No. 15), 32 atoms in the conventional cell
Cell: a = 6.556 Å, b = 13.016 Å, c = 5.839 Å, β = 122.98 °
Na ×4 at 0.5000 0.4444 0.2500; neighbours 6 O at 2.38–2.66 Å
Na ×4 at 0.5000 0.3199 0.7500; neighbours 6 O at 2.36–2.65 Å
Tm ×4 at 0.0000 0.3066 0.7500; neighbours 6 O at 2.25 Å
Tm ×4 at 0.0000 0.5673 0.7500; neighbours 6 O at 2.25–2.28 Å
O ×8 at 0.7947 0.5634 0.2917; neighbours 3 Tm at 2.25–2.26 Å, 3 Na at 2.36–2.66 Å
O ×8 at 0.2296 0.6881 0.7099; neighbours 3 Tm at 2.25–2.28 Å, 3 Na at 2.38–2.65 Å
Volume 52.2 Å³ per formula unit, formation energy -3.150 eV/atom

---

### MgU2P2O22
Space group P1 (No. 1), 54 atoms in the conventional cell
Cell: a = 6.938 Å, b = 6.942 Å, c = 16.930 Å, α = 87.41 °, β = 89.38 °, γ = 88.54 °
Mg ×1 at 0.5038 0.9939 0.9998; neighbours 6 O at 1.93–2.28 Å
Mg ×1 at 0.0039 0.5086 0.5012; neighbours 6 O at 1.92–2.32 Å
U ×1 at 0.3225 0.9734 0.8014; neighbours 6 O at 1.79–2.24 Å
U ×1 at 0.1757 0.5066 0.2980; neighbours 6 O at 1.78–2.24 Å
U ×1 at 0.6835 0.0121 0.1988; neighbours 6 O at 1.79–2.24 Å
U ×1 at 0.8317 0.4805 0.7040; neighbours 6 O at 1.78–2.24 Å
P ×1 at 0.8265 0.9778 0.7545; neighbours 4 O at 1.53 Å
P ×1 at 0.6792 0.5088 0.2491; neighbours 4 O at 1.53 Å
P ×1 at 0.1789 0.0102 0.2474; neighbours 4 O at 1.53 Å
P ×1 at 0.3267 0.4779 0.7513; neighbours 4 O at 1.53 Å
O ×1 at 0.3334 0.9640 0.9124; neighbours 1 U at 1.88 Å, 1 Mg at 1.93 Å
O ×1 at 0.1671 0.4939 0.4093; neighbours 1 U at 1.88 Å, 1 Mg at 1.92 Å
O ×1 at 0.6725 0.0232 0.0879; neighbours 1 U at 1.88 Å, 1 Mg at 1.93 Å
O ×1 at 0.8392 0.4977 0.5932; neighbours 1 U at 1.87 Å, 1 Mg at 1.92 Å
O ×1 at 0.3198 0.9859 0.6958; neighbours 1 U at 1.79 Å
O ×1 at 0.1750 0.5189 0.1926; neighbours 1 U at 1.78 Å
O ×1 at 0.6874 0.9950 0.3045; neighbours 1 U at 1.79 Å
O ×1 at 0.8347 0.4657 0.8094; neighbours 1 U at 1.78 Å
O ×1 at 0.0006 0.9592 0.8100; neighbours 1 P at 1.54 Å, 1 U at 2.24 Å
O ×1 at 0.4965 0.5180 0.3009; neighbours 1 P at 1.54 Å, 1 U at 2.23 Å
O ×1 at 0.0054 0.0278 0.1915; neighbours 1 P at 1.54 Å, 1 U at 2.24 Å
O ×1 at 0.5110 0.4675 0.7007; neighbours 1 P at 1.53 Å, 1 U at 2.23 Å
O ×1 at 0.3092 0.2939 0.8044; neighbours 1 P at 1.54 Å, 1 U at 2.23 Å
O ×1 at 0.1852 0.1854 0.2992; neighbours 1 P at 1.53 Å, 1 U at 2.23 Å
O ×1 at 0.6922 0.6917 0.1950; neighbours 1 P at 1.54 Å, 1 U at 2.23 Å
O ×1 at 0.8175 0.8010 0.7038; neighbours 1 P at 1.53 Å, 1 U at 2.22 Å
O ×1 at 0.6431 0.9908 0.8059; neighbours 1 P at 1.54 Å, 1 U at 2.23 Å
O ×1 at 0.8539 0.4947 0.3043; neighbours 1 P at 1.54 Å, 1 U at 2.24 Å
O ×1 at 0.3629 0.0004 0.1961; neighbours 1 P at 1.54 Å, 1 U at 2.23 Å
O ×1 at 0.1540 0.4965 0.6951; neighbours 1 P at 1.54 Å, 1 U at 2.24 Å
O ×1 at 0.3322 0.6517 0.8040; neighbours 1 P at 1.53 Å, 1 U at 2.23 Å
O ×1 at 0.1635 0.8276 0.3012; neighbours 1 P at 1.53 Å, 1 U at 2.23 Å
O ×1 at 0.6744 0.3334 0.1974; neighbours 1 P at 1.53 Å, 1 U at 2.23 Å
O ×1 at 0.8436 0.1590 0.6998; neighbours 1 P at 1.53 Å, 1 U at 2.24 Å
O ×1 at 0.2953 0.2001 0.0472; neighbours 1 O at 1.29 Å, 1 Mg at 2.18 Å
O ×1 at 0.1783 0.2652 0.5518; neighbours 1 O at 1.28 Å, 1 Mg at 2.20 Å
O ×1 at 0.7109 0.7843 0.9541; neighbours 1 O at 1.29 Å, 1 Mg at 2.18 Å
O ×1 at 0.8071 0.7372 0.4562; neighbours 1 O at 1.29 Å, 1 Mg at 2.18 Å
O ×1 at 0.0603 0.8920 0.5764; neighbours 1 O at 1.21 Å
O ×1 at 0.4490 0.5767 0.0737; neighbours 1 O at 1.21 Å
O ×1 at 0.9051 0.1292 0.4255; neighbours 1 O at 1.21 Å
O ×1 at 0.5515 0.4098 0.9247; neighbours 1 O at 1.21 Å
O ×1 at 0.1524 0.7753 0.5398; neighbours 1 O at 1.21 Å, 1 Mg at 2.27 Å
O ×1 at 0.3652 0.7268 0.0566; neighbours 1 O at 1.21 Å, 1 Mg at 2.28 Å
O ×1 at 0.8229 0.2536 0.4614; neighbours 1 O at 1.21 Å, 1 Mg at 2.32 Å
O ×1 at 0.6392 0.2647 0.9459; neighbours 1 O at 1.21 Å, 1 Mg at 2.27 Å
O ×1 at 0.4338 0.4325 0.5381; neighbours 1 O at 1.24 Å
O ×1 at 0.0030 0.3078 0.0497; neighbours 1 O at 1.24 Å
O ×1 at 0.5134 0.8265 0.4353; neighbours 1 O at 1.24 Å
O ×1 at 0.0035 0.6773 0.9516; neighbours 1 O at 1.24 Å
O ×1 at 0.8905 0.8108 0.9682; neighbours 2 O at 1.24–1.29 Å
O ×1 at 0.6335 0.6913 0.4399; neighbours 2 O at 1.24–1.29 Å
O ×1 at 0.1159 0.1749 0.0322; neighbours 2 O at 1.24–1.29 Å
O ×1 at 0.3626 0.2717 0.5521; neighbours 2 O at 1.24–1.28 Å
Volume 407.2 Å³ per formula unit, formation energy -1.732 eV/atom

---

### MgDySe3
Space group P-1 (No. 2), 10 atoms in the conventional cell
Cell: a = 5.844 Å, b = 7.086 Å, c = 7.168 Å, α = 111.89 °, β = 97.04 °, γ = 113.66 °
Dy ×2 at 0.9356 0.1511 0.8044; neighbours 7 Se at 2.85–3.31 Å
Mg ×2 at 0.3287 0.6680 0.5000; neighbours 6 Se at 2.67–2.72 Å
Se ×2 at 0.3126 0.2977 0.1975; neighbours 2 Mg at 2.67–2.69 Å, 2 Dy at 2.89–2.91 Å
Se ×2 at 0.8543 0.4005 0.1931; neighbours 2 Mg at 2.68–2.70 Å, 2 Dy at 2.90 Å
Se ×2 at 0.3345 0.0777 0.6503; neighbours 2 Mg at 2.68–2.72 Å, 3 Dy at 2.85–3.31 Å
Volume 119.5 Å³ per formula unit, formation energy -1.487 eV/atom

* * *

# Relaxed crystal structure (±0.05 eV/atom)

NaCN
Space group Imm2 (No. 44), 6 atoms in the conventional cell
Cell: a = 3.586 Å, b = 5.465 Å, c = 4.831 Å
Na ×2 at 0.0000 0.5000 0.9830; neighbours 4 N at 2.47–2.82 Å
C ×2 at 0.5000 0.5000 0.3873; neighbours 1 N at 1.17 Å
N ×2 at 0.5000 0.5000 0.6299; neighbours 1 C at 1.17 Å, 4 Na at 2.47–2.82 Å
Volume 47.3 Å³ per formula unit, formation energy -0.321 eV/atom